Relaxed crystal structures (calculated, ±3 kJ/mol per atom)

CsMoIO6
Space group Pna2_1 (No. 33), 36 atoms in the conventional cell
Cell: a = 7.836 Å, b = 10.348 Å, c = 7.409 Å
Cs ×4 at 0.9835 0.1195 0.3638; neighbours 13 O at 2.98–3.98 Å
Mo ×4 at 0.9949 0.4709 0.5990; neighbours 6 O at 1.72–2.33 Å
I ×4 at 0.7776 0.7390 0.4291; neighbours 3 O at 1.80–1.83 Å
O ×4 at 0.1369 0.3535 0.5346; neighbours 1 Mo at 1.72 Å, 2 Cs at 2.98–3.01 Å
O ×4 at 0.8074 0.3870 0.6287; neighbours 1 Mo at 1.72 Å, 3 Cs at 3.21–3.74 Å
O ×4 at 0.9385 0.5151 0.3375; neighbours 2 Mo at 1.85–2.04 Å, 1 Cs at 3.83 Å
O ×4 at 0.5745 0.6573 0.4190; neighbours 1 I at 1.80 Å, 2 Cs at 2.98–3.35 Å
O ×4 at 0.8635 0.6570 0.6287; neighbours 1 I at 1.83 Å, 1 Mo at 2.20 Å, 2 Cs at 3.13–3.25 Å
O ×4 at 0.7201 0.8871 0.5440; neighbours 1 I at 1.81 Å, 1 Mo at 2.33 Å, 3 Cs at 3.32–3.98 Å
Volume 150.2 Å³ per formula unit, formation energy -1298 kJ/mol

Cs3ZnNI4O3
Space group Pnma (No. 62), 48 atoms in the conventional cell
Cell: a = 9.934 Å, b = 11.457 Å, c = 14.018 Å
Cs ×8 at 0.6009 0.5096 0.1805; neighbours 3 O at 3.12–3.28 Å, 7 I at 3.90–4.42 Å
Cs ×4 at 0.4279 0.2500 0.5520; neighbours 3 O at 3.00–3.13 Å, 6 I at 3.75–3.84 Å
Zn ×4 at 0.3272 0.2500 0.0979; neighbours 4 I at 2.60–2.62 Å
I ×8 at 0.8002 0.5583 0.9439; neighbours 1 Zn at 2.60 Å, 5 Cs at 3.75–4.42 Å
I ×4 at 0.4529 0.7500 0.0058; neighbours 1 Zn at 2.62 Å, 5 Cs at 3.84–3.99 Å
I ×4 at 0.3793 0.2500 0.2802; neighbours 1 Zn at 2.61 Å, 5 Cs at 3.84–4.10 Å
N ×4 at 0.1767 0.2500 0.7726; neighbours 3 O at 1.25 Å
O ×8 at 0.3822 0.8448 0.2875; neighbours 1 N at 1.25 Å, 3 Cs at 3.12–3.28 Å
O ×4 at 0.7034 0.7500 0.2556; neighbours 1 N at 1.25 Å, 3 Cs at 3.00–3.12 Å
Volume 398.9 Å³ per formula unit, formation energy -1474 kJ/mol

Cs2NaScI6
Space group Fm-3m (No. 225), 40 atoms in the conventional cell
Cell: a = 11.830 Å
Cs ×8 at 0.7500 0.2500 0.2500; neighbours 12 I at 4.18 Å
Na ×4 at 0.0000 0.5000 0.0000; neighbours 6 I at 3.06 Å
Sc ×4 at 0.0000 0.0000 0.0000; neighbours 6 I at 2.85 Å
I ×24 at 0.7412 0.5000 0.0000; neighbours 1 Sc at 2.85 Å, 1 Na at 3.06 Å, 4 Cs at 4.18 Å
Volume 414.0 Å³ per formula unit, formation energy -1557 kJ/mol